Crystal structures (calculated, ±0.05 eV/atom)

### AlH12C4NF4
Space group Cm (No. 8), 44 atoms in the conventional cell
Cell: a = 8.364 Å, b = 8.329 Å, c = 5.919 Å, β = 90.24 °
Al ×2 at 0.4969 0.5000 0.0030; neighbours 4 F at 1.67 Å
H ×4 at 0.8543 0.3924 0.7498; neighbours 1 C at 1.09 Å
H ×2 at 0.7476 0.5000 0.5342; neighbours 1 C at 1.09 Å
H ×4 at 0.1383 0.6077 0.7537; neighbours 1 C at 1.09 Å
H ×2 at 0.2469 0.5000 0.5419; neighbours 1 C at 1.09 Å
H ×4 at 0.8921 0.3573 0.2516; neighbours 1 C at 1.09 Å
H ×4 at 0.1061 0.3573 0.2547; neighbours 1 C at 1.09 Å
H ×4 at 0.9985 0.2496 0.4671; neighbours 1 C at 1.09 Å
C ×2 at 0.8512 0.5000 0.6456; neighbours 3 H at 1.09 Å, 1 N at 1.49 Å
C ×2 at 0.1423 0.5000 0.6500; neighbours 3 H at 1.09 Å, 1 N at 1.49 Å
C ×4 at 0.9987 0.3543 0.3572; neighbours 3 H at 1.09 Å, 1 N at 1.49 Å
N ×2 at 0.9974 0.5000 0.5023; neighbours 4 C at 1.49 Å
F ×4 at 0.9953 0.1640 0.8391; neighbours 1 Al at 1.68 Å
F ×2 at 0.3359 0.5000 0.1699; neighbours 1 Al at 1.67 Å
F ×2 at 0.6623 0.5000 0.1630; neighbours 1 Al at 1.67 Å
Volume 206.2 Å³ per formula unit, formation energy -0.989 eV/atom

### MnFeSiO4
Space group Pnma (No. 62), 28 atoms in the conventional cell
Cell: a = 10.397 Å, b = 6.154 Å, c = 4.849 Å
Mn ×4 at 0.5000 0.0000 0.5000; neighbours 6 O at 2.16–2.26 Å
Fe ×4 at 0.2191 0.7500 0.4841; neighbours 6 O at 2.08–2.29 Å
Si ×4 at 0.3997 0.7500 0.9322; neighbours 4 O at 1.62–1.65 Å
O ×8 at 0.3317 0.9620 0.7895; neighbours 1 Si at 1.64 Å, 2 Fe at 2.08–2.29 Å, 1 Mn at 2.26 Å
O ×4 at 0.0455 0.7500 0.7044; neighbours 1 Si at 1.65 Å, 1 Fe at 2.10 Å, 2 Mn at 2.16 Å
O ×4 at 0.4038 0.7500 0.2652; neighbours 1 Si at 1.62 Å, 2 Mn at 2.16 Å, 1 Fe at 2.19 Å
Volume 77.6 Å³ per formula unit, formation energy -2.399 eV/atom

### LiCo4O8
Space group R-3m (No. 166), 39 atoms in the conventional cell
Cell: a = 5.571 Å, c = 14.204 Å
Li ×3 at 0.3333 0.6667 0.1667; neighbours 6 O at 2.12 Å
Co ×9 at 0.1667 0.3333 0.3333; neighbours 6 O at 1.86 Å
Co ×3 at 0.6667 0.3333 0.3333; neighbours 6 O at 1.89 Å
O ×6 at 0.0000 0.0000 0.2671; neighbours 3 Co at 1.86 Å
O ×18 at 0.8347 0.6694 0.4012; neighbours 3 Co at 1.87–1.89 Å, 1 Li at 2.12 Å
Volume 127.2 Å³ per formula unit, formation energy -1.189 eV/atom
Same arrangement of atoms: ZnTi4O8, ZnFe4O8, ZnNi4S8, ZnNi4O8

### CsMg14CeO16
Space group Pm (No. 6), 32 atoms in the conventional cell
Cell: a = 8.274 Å, b = 4.080 Å, c = 11.137 Å, β = 94.99 °
Cs ×1 at 0.4334 0.0000 0.9308; neighbours 10 O at 2.76–4.00 Å
Ce ×1 at 0.9760 0.0000 0.9510; neighbours 5 O at 2.20–2.82 Å
Mg ×1 at 0.0084 0.0000 0.4919; neighbours 6 O at 2.01–2.36 Å
Mg ×1 at 0.5066 0.0000 0.4804; neighbours 6 O at 1.98–2.19 Å
Mg ×1 at 0.2299 0.5000 0.0947; neighbours 5 O at 1.92–2.19 Å
Mg ×1 at 0.6896 0.5000 0.1047; neighbours 4 O at 1.88–2.16 Å
Mg ×1 at 0.2583 0.5000 0.4863; neighbours 6 O at 2.04–2.21 Å
Mg ×1 at 0.7587 0.5000 0.4883; neighbours 6 O at 2.04–2.27 Å
Mg ×1 at 0.0395 0.5000 0.7080; neighbours 6 O at 2.04–2.37 Å
Mg ×1 at 0.5294 0.5000 0.6698; neighbours 5 O at 2.04–2.06 Å
Mg ×1 at 0.9890 0.5000 0.3111; neighbours 5 O at 2.02–2.07 Å
Mg ×1 at 0.4806 0.5000 0.2825; neighbours 6 O at 2.05–2.26 Å
Mg ×1 at 0.2797 0.0000 0.6696; neighbours 5 O at 2.00–2.13 Å
Mg ×1 at 0.7755 0.0000 0.6716; neighbours 5 O at 2.01–2.11 Å
Mg ×1 at 0.2293 0.0000 0.2817; neighbours 6 O at 2.04–2.30 Å
Mg ×1 at 0.7384 0.0000 0.2879; neighbours 6 O at 2.03–2.45 Å
O ×1 at 0.0303 0.0000 0.7043; neighbours 5 Mg at 2.04–2.36 Å, 1 Ce at 2.82 Å, 1 Cs at 4.00 Å
O ×1 at 0.5305 0.0000 0.6776; neighbours 5 Mg at 2.03–2.19 Å, 1 Cs at 3.00 Å
O ×1 at 0.9846 0.0000 0.3107; neighbours 5 Mg at 2.01–2.08 Å
O ×1 at 0.4892 0.0000 0.3022; neighbours 5 Mg at 1.98–2.14 Å
O ×1 at 0.2850 0.5000 0.6818; neighbours 5 Mg at 2.04–2.17 Å, 2 Cs at 3.57 Å
O ×1 at 0.7793 0.5000 0.6923; neighbours 5 Mg at 2.05–2.26 Å
O ×1 at 0.2278 0.5000 0.2871; neighbours 6 Mg at 2.02–2.21 Å
O ×1 at 0.7423 0.5000 0.2834; neighbours 6 Mg at 2.00–2.27 Å
O ×1 at 0.0823 0.5000 0.9214; neighbours 2 Mg at 2.19–2.37 Å, 2 Ce at 2.26 Å, 2 Cs at 3.54 Å
O ×1 at 0.4620 0.5000 0.0976; neighbours 3 Mg at 1.88–2.05 Å, 2 Cs at 2.76 Å
O ×1 at 0.0079 0.5000 0.4974; neighbours 6 Mg at 2.04–2.34 Å
O ×1 at 0.5099 0.5000 0.4863; neighbours 6 Mg at 2.04–2.26 Å
O ×1 at 0.1716 0.0000 0.0978; neighbours 3 Mg at 2.06–2.10 Å, 1 Ce at 2.20 Å, 1 Cs at 2.98 Å
O ×1 at 0.7589 0.0000 0.0699; neighbours 3 Mg at 2.16–2.45 Å, 1 Ce at 2.32 Å, 1 Cs at 2.99 Å
O ×1 at 0.2561 0.0000 0.4892; neighbours 6 Mg at 2.00–2.30 Å
O ×1 at 0.7600 0.0000 0.4908; neighbours 6 Mg at 2.01–2.25 Å
Volume 374.5 Å³ per formula unit, formation energy -2.900 eV/atom


Crystal structures (±5 kJ/mol per atom)

Ba3ScN3
Space group P6_3/m (No. 176), 14 atoms in the conventional cell
Cell: a = 8.335 Å, c = 5.673 Å
Ba ×6 at 0.9275 0.6500 0.2500
Sc ×2 at 0.6667 0.3333 0.7500
N ×6 at 0.8882 0.5979 0.7500
Volume 170.7 Å³ per formula unit, formation energy -470 kJ/mol
Same arrangement of atoms: Sr3MnN3, Sr3GaN3, Sr3RhN3, Sr3CuN3

Na5Tm4Si4O16F
Space group I-4 (No. 82), 60 atoms in the conventional cell
Cell: a = 11.440 Å, c = 5.354 Å
Na ×8 at 0.4108 0.6050 0.7406
Na ×2 at 0.0000 0.5000 0.7500
Tm ×8 at 0.3850 0.1821 0.7247
Si ×8 at 0.2468 0.3958 0.7616
O ×8 at 0.3880 0.3895 0.7328
O ×8 at 0.1846 0.4508 0.5165
O ×8 at 0.2063 0.4668 0.0098
O ×8 at 0.7039 0.7626 0.3219
F ×2 at 0.0000 0.5000 0.2500
Volume 350.3 Å³ per formula unit, formation energy -9558 kJ/mol
Same arrangement of atoms: Na5Tb4Si4O16F, Na5Ca4P4O16F, Na5Eu4Si4O16F

LaOs2Ir2B4
Space group P4_2 (No. 77), 18 atoms in the conventional cell
Cell: a = 7.618 Å, c = 3.979 Å
La ×2 at 0.0000 0.5000 0.7533
B ×4 at 0.2167 0.8387 0.6403
B ×4 at 0.2780 0.6618 0.3555
Ir ×4 at 0.6094 0.3466 0.8597
Os ×4 at 0.8921 0.1445 0.1428
Volume 115.5 Å³ per formula unit, formation energy -382 kJ/mol
Same arrangement of atoms: CeOs2Ir2B4, PrOs2Ir2B4

CoP2O7
Space group C2/c (No. 15), 80 atoms in the conventional cell
Cell: a = 11.167 Å, b = 11.695 Å, c = 9.179 Å, β = 125.58 °
Co ×4 at 0.2500 0.2500 0.0000
Co ×4 at 0.5000 0.5800 0.7500
P ×8 at 0.5533 0.8069 0.5940
P ×8 at 0.7808 0.0207 0.3379
O ×8 at 0.6212 0.7223 0.7508
O ×8 at 0.3964 0.8420 0.5166
O ×8 at 0.5377 0.7510 0.4313
O ×8 at 0.6500 0.9146 0.6578
O ×8 at 0.1010 0.9880 0.6962
O ×8 at 0.7287 0.9170 0.3712
O ×8 at 0.8385 0.1157 0.4873
Volume 121.9 Å³ per formula unit, formation energy -1701 kJ/mol

BaCaEuBiO6
Space group P222 (No. 16), 40 atoms in the conventional cell
Cell: a = 8.426 Å, b = 8.444 Å, c = 8.474 Å
Ba ×1 at 0.5000 0.0000 0.0000
Ba ×1 at 0.0000 0.5000 0.5000
Ba ×1 at 0.0000 0.0000 0.0000
Ba ×1 at 0.5000 0.0000 0.5000
Ca ×1 at 0.0000 0.0000 0.5000
Ca ×1 at 0.5000 0.5000 0.5000
Ca ×1 at 0.0000 0.5000 0.0000
Ca ×1 at 0.5000 0.5000 0.0000
Eu ×4 at 0.2487 0.7455 0.7491
Bi ×4 at 0.7519 0.2567 0.2497
O ×4 at 0.2915 0.0128 0.7355
O ×4 at 0.5120 0.6970 0.7991
O ×4 at 0.2073 0.7658 0.0093
O ×4 at 0.1849 0.4909 0.7809
O ×4 at 0.9877 0.7975 0.6913
O ×4 at 0.3020 0.7041 0.4877
Volume 150.7 Å³ per formula unit, formation energy -2456 kJ/mol

Sm3NbO7
Space group C222_1 (No. 20), 44 atoms in the conventional cell
Cell: a = 7.498 Å, b = 10.642 Å, c = 7.582 Å
Sm ×8 at 0.7332 0.7678 0.2546
Sm ×4 at 0.9832 0.0000 0.0000
Nb ×4 at 0.5015 0.0000 0.5000
O ×4 at 0.0000 0.5615 0.7500
O ×4 at 0.0000 0.8641 0.7500
O ×8 at 0.6866 0.8751 0.5352
O ×4 at 0.0000 0.8713 0.2500
O ×8 at 0.2994 0.8776 0.5252
Volume 151.3 Å³ per formula unit, formation energy -3818 kJ/mol